CuM2Ge2O8 (Cm), M = Pr, Nd, Sm, Eu, Gd, Tb, Dy, Ho, Er and Tm (computed, ±3 kJ/mol per atom)

| compound | a (Å) | b (Å) | c (Å) | β (°) | volume per formula unit (Å³) | M–O distance (Å) | formation energy from the elements (kJ/mol) |
| --- | --- | --- | --- | --- | --- | --- | --- |
| CuPr2Ge2O8 | 9.754 | 15.366 | 5.142 | 121.2 | 164.8 | 2.30 | -3271 |
| CuNd2Ge2O8 | 9.703 | 15.306 | 5.130 | 121.3 | 162.7 | 2.29 | -3279 |
| CuSm2Ge2O8 | 9.613 | 15.198 | 5.110 | 121.5 | 159.1 | 2.27 | -3281 |
| CuEu2Ge2O8 | 9.578 | 15.152 | 5.105 | 121.6 | 157.7 | 2.26 | -3108 |
| CuGd2Ge2O8 | 9.539 | 15.115 | 5.095 | 121.8 | 156.1 | 2.25 | -3295 |
| CuTb2Ge2O8 | 9.491 | 15.060 | 5.084 | 121.9 | 154.2 | 2.23 | -3311 |
| CuDy2Ge2O8 | 9.470 | 15.000 | 5.073 | 121.9 | 153.0 | 2.22 | -3324 |
| CuHo2Ge2O8 | 9.435 | 14.952 | 5.064 | 122.0 | 151.5 | 2.21 | -3334 |
| CuEr2Ge2O8 | 9.403 | 14.915 | 5.056 | 122.1 | 150.2 | 2.20 | -3341 |
| CuTm2Ge2O8 | 9.372 | 14.872 | 5.050 | 122.1 | 149.0 | 2.19 | -3333 |

Cu2GeT3 (Fdd2), T = S, Se and Te (±0.7 kcal/mol per atom)

| compound | a (Å) | b (Å) | c (Å) | shortest distance from T (Å) | formation energy from the elements (kcal/mol) |
| --- | --- | --- | --- | --- | --- |
| Cu2GeS3 | 7.475 | 22.504 | 10.405 | 2.18 | -63 |
| Cu2GeSe3 | 7.864 | 23.641 | 10.965 | 2.33 | -49 |
| Cu2GeTe3 | 8.427 | 25.271 | 11.839 | 2.54 | -21 |

Crystal structures (±0.05 eV per atom)

Li2CuGe
Space group R3m (No. 160), 12 atoms in the conventional cell
Cell: a = 2.796 Å, c = 28.953 Å
Li ×3 at 0.3333 0.6667 0.0809
Li ×3 at 0.6667 0.3333 0.3270
Cu ×3 at 0.3333 0.6667 0.2549
Ge ×3 at 0.3333 0.6667 0.1705
Volume 65.3 Å³ per formula unit, formation energy 0.79 eV per formula unit

Li5Cu2Ge2
Space group P-3m1 (No. 164), 9 atoms in the conventional cell
Cell: a = 4.195 Å, c = 8.087 Å
Li ×2 at 0.3333 0.6667 0.6128
Li ×2 at 0.3333 0.6667 0.9298
Li ×1 at 0.0000 0.0000 0.5000
Cu ×2 at 0.0000 0.0000 0.8019
Ge ×2 at 0.3333 0.6667 0.2575
Volume 123.3 Å³ per formula unit, formation energy -2.75 eV per formula unit

Lu3Cu4Ge4
Space group Immm (No. 71), 22 atoms in the conventional cell
Cell: a = 4.096 Å, b = 6.549 Å, c = 13.593 Å
Lu ×2 at 0.5000 0.0000 0.5000
Lu ×4 at 0.0000 0.0000 0.8711
Cu ×8 at 0.0000 0.8082 0.6704
Ge ×4 at 0.0000 0.5000 0.7832
Ge ×4 at 0.5000 0.8070 0.0000
Volume 182.3 Å³ per formula unit, formation energy -7.46 eV per formula unit

CuLu2Ge4O12
Space group P-1 (No. 2), 19 atoms in the conventional cell
Cell: a = 4.907 Å, b = 7.067 Å, c = 7.792 Å, α = 66.67 °, β = 87.40 °, γ = 77.69 °
Lu ×2 at 0.0457 0.7692 0.4525
Cu ×1 at 0.0000 0.0000 0.0000
Ge ×2 at 0.5808 0.6188 0.2083
Ge ×2 at 0.4608 0.1633 0.2251
O ×2 at 0.2537 0.7735 0.1960
O ×2 at 0.2681 0.2989 0.0098
O ×2 at 0.2161 0.4247 0.6002
O ×2 at 0.2489 0.0126 0.7949
O ×2 at 0.5919 0.3428 0.2868
O ×2 at 0.2238 0.0654 0.3908
Volume 242.2 Å³ per formula unit, formation energy -46.24 eV per formula unit

Mg2Cu3Ge polymorphs (±7 meV/atom)

A) P6_3/mmc, 87.6 Å³ per formula unit, energy above the lowest 0 meV/atom
   Mg: 9 Cu at 2.86–2.93 Å, 3 Ge at 2.95 Å, 4 Mg at 3.00–3.07 Å
   Cu: 4 Cu at 2.46–2.58 Å, 2 Ge at 2.49 Å, 6 Mg at 2.86–2.93 Å
   Ge: 6 Cu at 2.49 Å, 6 Mg at 2.95 Å
B) Amm2, 90.1 Å³ per formula unit, energy above the lowest 105 meV/atom
   Mg: 8 Cu at 2.73–3.10 Å, 4 Ge at 2.98–3.06 Å, 4 Mg at 3.06–3.40 Å
   Mg: 10 Cu at 2.86–3.04 Å, 4 Mg at 2.88–3.07 Å, 2 Ge at 3.04 Å
   Cu: 4 Ge at 2.46–2.54 Å, 2 Cu at 2.54 Å, 6 Mg at 2.92–3.10 Å
   Cu: 6 Cu at 2.48–2.63 Å, 6 Mg at 2.80–2.88 Å
   Cu: 6 Cu at 2.48–2.52 Å, 6 Mg at 2.73–2.96 Å
   Cu: 2 Ge at 2.51 Å, 4 Cu at 2.51–2.54 Å, 6 Mg at 2.86–3.04 Å
   Ge: 4 Cu at 2.46–2.54 Å, 2 Ge at 2.56–2.62 Å, 6 Mg at 2.98–3.06 Å